Crystal structures (calculated, ±3 kJ/mol per atom)

### KPrHf4O12
Space group Cm (No. 8), 36 atoms in the conventional cell
Cell: a = 7.764 Å, b = 8.271 Å, c = 8.276 Å, β = 90.98 °
K ×2 at 0.4761 0.5000 0.4948; neighbours 10 O at 2.56–3.50 Å
Pr ×2 at 0.0817 0.5000 0.0149; neighbours 10 O at 2.08–3.31 Å
Hf ×4 at 0.7560 0.2723 0.7390; neighbours 6 O at 1.95–2.29 Å
Hf ×4 at 0.7465 0.2691 0.2630; neighbours 6 O at 1.96–2.29 Å
O ×4 at 0.0106 0.3124 0.7993; neighbours 2 Hf at 2.06–2.10 Å, 1 Pr at 2.42 Å
O ×4 at 0.9967 0.6980 0.1996; neighbours 2 Hf at 2.04–2.08 Å, 1 Pr at 2.34 Å, 1 K at 3.50 Å
O ×2 at 0.2830 0.5000 0.7855; neighbours 2 Hf at 2.29 Å, 1 Pr at 2.48 Å, 1 K at 2.86 Å
O ×2 at 0.6890 0.5000 0.7363; neighbours 2 Hf at 1.95 Å, 1 K at 2.57 Å
O ×2 at 0.6924 0.5000 0.2644; neighbours 2 Hf at 1.96 Å, 1 K at 2.56 Å
O ×2 at 0.2661 0.5000 0.2002; neighbours 1 Pr at 2.08 Å, 2 Hf at 2.29 Å, 1 K at 2.91 Å
O ×4 at 0.7457 0.2547 0.9996; neighbours 2 Hf at 2.17–2.18 Å, 2 Pr at 2.47–3.31 Å
O ×4 at 0.2562 0.7341 0.5015; neighbours 2 Hf at 1.99 Å, 2 K at 2.58–3.09 Å
Volume 265.7 Å³ per formula unit, formation energy −5053 kJ/mol

### KPrHfSnO6
Space group F-43m (No. 216), 40 atoms in the conventional cell
Cell: a = 8.097 Å
K ×4 at 0.7500 0.7500 0.2500; neighbours 12 O at 2.86 Å
Pr ×4 at 0.7500 0.7500 0.7500; neighbours 12 O at 2.86 Å
Hf ×4 at 0.0000 0.0000 0.5000; neighbours 6 O at 2.04 Å
Sn ×4 at 0.0000 0.5000 0.5000; neighbours 6 O at 2.01 Å
O ×24 at 0.2515 0.0000 0.5000; neighbours 1 Sn at 2.01 Å, 1 Hf at 2.04 Å, 2 Pr at 2.86 Å, 2 K at 2.86 Å
Volume 132.7 Å³ per formula unit, formation energy −2805 kJ/mol
Same arrangement of atoms: BaSrInNbO6, PrEuNbVO6, SrCaCrBiO6, SrCeCrSnO6

### KSmHf2O6
Space group Cm (No. 8), 20 atoms in the conventional cell
Cell: a = 8.058 Å, b = 7.998 Å, c = 5.728 Å, β = 134.03 °
K ×2 at 0.5057 0.5000 0.0058; neighbours 12 O at 2.57–3.22 Å
Sm ×2 at 0.0271 0.5000 0.0013; neighbours 8 O at 2.34–3.29 Å
Hf ×4 at 0.0026 0.2492 0.5000; neighbours 6 O at 2.05–2.12 Å
O ×2 at 0.4389 0.5000 0.4978; neighbours 2 Hf at 2.06 Å, 1 Sm at 2.45 Å, 2 K at 2.57–3.22 Å
O ×2 at 0.0088 0.5000 0.3920; neighbours 2 Hf at 2.11 Å, 1 Sm at 2.34 Å, 2 K at 2.97 Å
O ×4 at 0.7743 0.6889 0.5526; neighbours 2 Hf at 2.05–2.12 Å, 1 Sm at 2.40 Å, 2 K at 2.71–3.11 Å
O ×4 at 0.2329 0.2861 0.9995; neighbours 2 Hf at 2.08 Å, 2 Sm at 2.39–3.29 Å, 2 K at 2.77–2.95 Å
Volume 132.7 Å³ per formula unit, formation energy −3430 kJ/mol